CdGeO3 polymorphs (computed, machine-learned potential, ±7 meV/atom)

A) C2/c, 63.8 Å³ per formula unit, energy above the lowest 2 meV/atom; a = 10.130 Å, b = 9.623 Å, c = 5.354 Å, β = 102.0 °
   Cd: 6 O at 2.17–2.48 Å
   Ge: 4 O at 1.71–1.80 Å
   O: 1 to 2 Ge at 1.71–1.80 Å, 1 to 3 Cd at 2.17–2.48 Å

B) I4_1/a, 58.2 Å³ per formula unit, energy above the lowest 0 meV/atom; a = 12.358 Å, c = 12.197 Å
   Cd: 6 to 8 O at 2.23–2.58 Å
   Ge: 4 to 6 O at 1.73–1.92 Å
   O: 1 to 2 Ge at 1.73–1.92 Å, 1 to 3 Cd at 2.23–2.58 Å

C) Pnma, 50.3 Å³ per formula unit, energy above the lowest 76 meV/atom; a = 5.244 Å, b = 7.401 Å, c = 5.185 Å
   Cd: 8 O at 2.20–2.62 Å
   Ge: 6 O at 1.89–1.91 Å
   O: 2 Ge at 1.89–1.91 Å, 2 to 3 Cd at 2.20–2.62 Å

D) R-3, 55.4 Å³ per formula unit, energy above the lowest 8 meV/atom; a = 5.085 Å, c = 14.853 Å
   Cd: 6 O at 2.18–2.45 Å
   Ge: 6 O at 1.88–1.93 Å
   O: 2 Ge at 1.88–1.93 Å, 2 Cd at 2.18–2.45 Å

CdH4C4O6 polymorphs (±2 kcal/mol)

A) R-3, 199.7 Å³ per formula unit, energy above the lowest 2.4 kcal/mol
   Cd: 6 O at 2.22–2.32 Å
   H: 1 O at 0.98 Å
   C: 1 O at 1.25 Å, 2 C at 1.46 Å
   O: 0 to 1 C at 1.25 Å, 1 Cd at 2.22–2.32 Å, 0 to 2 H at 0.98 Å
B) P2_1/c, 148.5 Å³ per formula unit, energy above the lowest 0.0 kcal/mol
   Cd: 6 O at 2.21–2.42 Å
   H: 1 O at 0.98–1.00 Å
   C: 1 O at 1.25–1.28 Å, 2 C at 1.45 Å
   O: 0 to 1 C at 1.25–1.28 Å, 0 to 2 Cd at 2.21–2.42 Å, 0 to 2 H at 0.98–1.00 Å

CdH8N2O10 polymorphs (±14 kJ/mol)

1) Fdd2, 217.9 Å³ per formula unit, relative energy 948.1 kJ/mol
   Cd: 6 O at 2.19–2.55 Å
   H: 0 to 1 H at 0.74 Å, 0 to 1 O at 0.96–0.99 Å
   N: 3 O at 1.20–1.44 Å
   O: 0 to 1 N at 1.20–1.44 Å, 0 to 1 Cd at 2.19–2.55 Å, 0 to 1 O at 1.41 Å, 0 to 2 H at 0.96–0.99 Å

2) Fdd2, 195.4 Å³ per formula unit, relative energy 0.0 kJ/mol
   Cd: 8 O at 2.27–2.57 Å
   H: 1 O at 0.97 Å
   N: 3 O at 1.23–1.26 Å
   O: 0 to 1 N at 1.23–1.26 Å, 0 to 1 Cd at 2.27–2.57 Å, 0 to 2 H at 0.97 Å